Crystal structures of Na3SnTaSi3O12 (computed, machine-learned potential, ±13 kJ/mol)

A) Cc, 257.1 Å³ per formula unit, relative energy 0.0 kJ/mol
   Na: 5 to 8 O at 2.30–2.85 Å
   Ta: 6 O at 1.93–2.02 Å
   Si: 4 O at 1.59–1.64 Å
   Sn: 6 O at 1.98–2.05 Å
   O: 1 Si at 1.59–1.64 Å, 0 to 1 Sn at 1.98–2.05 Å, 1 to 2 Na at 2.30–2.85 Å, 0 to 1 Ta at 1.93–2.02 Å
B) Cc, 253.1 Å³ per formula unit, relative energy 7.0 kJ/mol
   Na: 6 to 8 O at 2.31–3.00 Å
   Ta: 6 O at 1.89–2.05 Å
   Si: 4 O at 1.58–1.65 Å
   Sn: 6 O at 1.95–2.08 Å
   O: 1 Si at 1.58–1.65 Å, 0 to 1 Sn at 1.95–2.08 Å, 0 to 3 Na at 2.31–3.00 Å, 0 to 1 Ta at 1.89–2.05 Å

---

Relaxed crystal structure (±0.03 eV per atom)

### NaSn2Ta2SiP5O24
Space group P1 (No. 1), 105 atoms in the conventional cell
Cell: a = 8.606 Å, b = 8.615 Å, c = 22.322 Å, α = 89.81 °, β = 89.90 °, γ = 60.12 °
Na: neighbours 6 O at 2.36–2.70 Å
Ta: neighbours 6 O at 1.88–2.02 Å
Si: neighbours 4 O at 1.57–1.66 Å
Sn: neighbours 6 O at 1.92–2.06 Å
P: neighbours 4 O at 1.50–1.56 Å
O: neighbours 0 to 1 P at 1.50–1.56 Å, 0 to 1 Ta at 1.88–2.02 Å, 0 to 1 Si at 1.57–1.66 Å, 0 to 1 Sn at 1.92–2.06 Å, 0 to 1 Na at 2.36–2.70 Å
Volume 478.3 Å³ per formula unit, formation energy -91.95 eV per formula unit

---

Crystal structures of Sr17Ta10S42 (±7 meV/atom)

1) P1, 1756.2 Å³ per formula unit, energy above the lowest 0 meV/atom; a = 12.112 Å, b = 12.159 Å, c = 12.168 Å, α = 96.3 °, β = 96.4 °, γ = 96.4 °
   Sr: 7 to 8 S at 2.92–3.78 Å
   Ta: 4 to 6 S at 2.23–2.73 Å
   S: 1 to 2 Ta at 2.23–2.73 Å, 2 to 4 Sr at 2.92–3.78 Å

2) P1, 1754.9 Å³ per formula unit, energy above the lowest 7 meV/atom; a = 12.129 Å, b = 12.148 Å, c = 12.156 Å, α = 96.5 °, β = 96.0 °, γ = 96.6 °
   Sr: 7 to 8 S at 2.91–3.87 Å
   Ta: 4 to 6 S at 2.23–2.79 Å
   S: 1 to 2 Ta at 2.23–2.79 Å, 2 to 4 Sr at 2.91–3.87 Å